# Isostructural TiG2Zn, G = Ni, Pd and Pt, Fm-3m (No. 225) (calculated, ±1.2 kcal/mol per atom)

compound,a (Å),volume per formula unit (Å³),G–Ti distance (Å),formation energy from the elements (kcal/mol)
TiNi2Zn,5.853,50.1,2.53,-38
TiPd2Zn,6.158,58.4,2.67,-58
TiPt2Zn,6.183,59.1,2.68,-69


# ZnTi4S8 polymorphs (±8 kJ/mol)

1) R-3m, 236.5 Å³ per formula unit, energy above the lowest 18.2 kJ/mol
   Ti: 6 S at 2.44 Å
   Ti: 6 S at 2.43 Å
   Zn: 6 S at 2.47 Å
   S: 3 Ti at 2.44 Å, 1 Zn at 2.47 Å
   S: 3 Ti at 2.43 Å

2) R-3m, 240.0 Å³ per formula unit, energy above the lowest 0.0 kJ/mol
   Ti: 6 S at 2.42–2.44 Å
   Ti: 6 S at 2.44 Å
   Zn: 6 S at 2.50 Å
   S: 3 Ti at 2.44 Å, 1 Zn at 2.50 Å
   S: 3 Ti at 2.42 Å


# Relaxed crystal structures (±5 kJ/mol per atom)

Ti2ZnAl
Space group F-43m (No. 216), 16 atoms in the conventional cell
Cell: a = 6.388 Å
Ti ×4 at 0.0000 0.0000 0.0000
Ti ×4 at 0.2500 0.7500 0.7500
Al ×4 at 0.7500 0.2500 0.2500
Zn ×4 at 0.0000 0.0000 0.5000
Volume 65.2 Å³ per formula unit, formation energy 20 kJ/mol

TiZnAl2
Space group P4/mmm (No. 123), 4 atoms in the conventional cell
Cell: a = 3.960 Å, c = 3.882 Å
Ti ×1 at 0.0000 0.0000 0.0000
Al ×2 at 0.0000 0.5000 0.5000
Zn ×1 at 0.5000 0.5000 0.0000
Volume 60.9 Å³ per formula unit, formation energy -148 kJ/mol


# MgZn2Ti2O6 polymorphs (±1.7 kcal/mol)

1) P1, 114.5 Å³ per formula unit, energy above the lowest 8.5 kcal/mol; a = 5.097 Å, b = 5.103 Å, c = 5.611 Å, α = 91.9 °, β = 111.8 °, γ = 118.8 °
   Mg: 6 O at 1.97–2.59 Å
   Ti: 6 O at 1.89–2.27 Å, 0 to 1 Zn at 2.60 Å, 1 Ti at 2.68 Å
   Zn: 4 to 6 O at 1.94–2.27 Å, 0 to 1 Ti at 2.60 Å
   O: 1 to 2 Zn at 1.94–2.27 Å, 2 Ti at 1.89–2.27 Å, 1 Mg at 1.97–2.59 Å
2) R3, 114.7 Å³ per formula unit, energy above the lowest 0.0 kcal/mol; a = 5.217 Å, c = 14.603 Å
   Mg: 6 O at 2.01–2.19 Å
   Ti: 6 O at 2.00–2.08 Å, 1 Ti at 2.37 Å
   Zn: 3 to 6 O at 1.92–2.35 Å
   O: 1 to 2 Zn at 1.92–2.35 Å, 2 Ti at 2.00–2.08 Å, 1 Mg at 2.01–2.19 Å
3) P1, 114.6 Å³ per formula unit, energy above the lowest 14.2 kcal/mol; a = 5.147 Å, b = 5.148 Å, c = 5.726 Å, α = 115.1 °, β = 90.1 °, γ = 120.0 °
   Mg: 6 O at 2.01–2.08 Å
   Ti: 6 O at 1.91–2.25 Å
   Zn: 3 to 6 O at 1.90–2.13 Å
   O: 2 Ti at 1.91–2.25 Å, 1 Mg at 2.01–2.08 Å, 1 to 2 Zn at 1.90–2.13 Å
4) P1, 135.7 Å³ per formula unit, energy above the lowest 28.1 kcal/mol; a = 5.273 Å, b = 5.535 Å, c = 5.565 Å, α = 69.7 °, β = 69.6 °, γ = 66.8 °
   Mg: 5 O at 1.99–2.21 Å
   Ti: 5 O at 1.88–2.15 Å, 1 Ti at 2.65 Å
   Zn: 4 to 5 O at 1.98–2.05 Å
   O: 1 to 2 Ti at 1.88–2.15 Å, 1 to 2 Zn at 1.98–2.05 Å, 0 to 1 Mg at 1.99–2.21 Å
5) P-1, 113.0 Å³ per formula unit, energy above the lowest 21.5 kcal/mol; a = 5.076 Å, b = 5.077 Å, c = 5.708 Å, α = 66.7 °, β = 65.1 °, γ = 60.8 °
   Mg: 6 O at 2.01–2.08 Å
   Ti: 6 O at 1.93–2.25 Å, 1 Ti at 2.75 Å
   Zn: 6 O at 2.08–2.26 Å
   O: 2 Ti at 1.93–2.25 Å, 1 Mg at 2.01–2.08 Å, 2 Zn at 2.08–2.26 Å
6) P-1, 139.7 Å³ per formula unit, energy above the lowest 48.7 kcal/mol; a = 5.158 Å, b = 5.444 Å, c = 5.554 Å, α = 73.6 °, β = 70.9 °, γ = 76.7 °
   Mg: 6 O at 1.95–2.19 Å
   Ti: 5 O at 1.92–2.20 Å, 1 Ti at 2.45 Å
   Zn: 4 O at 1.93–2.05 Å
   O: 1 to 2 Zn at 1.93–2.05 Å, 1 to 2 Ti at 1.92–2.20 Å, 1 Mg at 1.95–2.19 Å